Relaxed crystal structure (computed, ±3 kJ/mol per atom)

Mg2CuWO6
Space group P1 (No. 1), 10 atoms in the conventional cell
Cell: a = 5.051 Å, b = 5.179 Å, c = 5.593 Å, α = 117.51 °, β = 90.47 °, γ = 118.67 °
Mg ×1 at 0.7118 0.4357 0.1308; neighbours 6 O at 1.99–2.23 Å
Mg ×1 at 0.2039 0.4233 0.6262; neighbours 6 O at 2.06–2.12 Å
Cu ×1 at 0.4673 0.9166 0.3694; neighbours 3 O at 1.87–1.89 Å
W ×1 at 0.0013 0.0203 0.0163; neighbours 6 O at 1.80–2.08 Å
O ×1 at 0.9265 0.2135 0.8434; neighbours 1 W at 1.83 Å, 2 Mg at 2.10–2.15 Å
O ×1 at 0.1022 0.9256 0.3160; neighbours 1 Cu at 1.89 Å, 2 Mg at 2.03–2.12 Å, 1 W at 2.07 Å
O ×1 at 0.2688 0.9161 0.8488; neighbours 1 W at 1.80 Å, 2 Mg at 2.10–2.23 Å
O ×1 at 0.6321 0.5987 0.8647; neighbours 1 W at 1.82 Å, 2 Mg at 2.06–2.14 Å
O ×1 at 0.3833 0.4934 0.3137; neighbours 1 Cu at 1.89 Å, 2 Mg at 2.03–2.07 Å, 1 W at 2.03 Å
O ×1 at 0.8132 0.2360 0.3206; neighbours 1 Cu at 1.87 Å, 2 Mg at 1.99–2.08 Å, 1 W at 2.08 Å
Volume 108.8 Å³ per formula unit, formation energy -2202 kJ/mol